Relaxed crystal structures (calculated, machine-learned potential, ±0.7 kcal/mol per atom)

### NaMo3P3O13
Space group P2_1/m (No. 11), 40 atoms in the conventional cell
Cell: a = 7.183 Å, b = 6.555 Å, c = 10.733 Å, β = 99.25 °
Na ×2 at 0.1684 0.2500 0.6986
Mo ×2 at 0.8455 0.7500 0.7153
Mo ×2 at 0.2574 0.7500 0.9425
Mo ×2 at 0.5000 0.0000 0.5000
P ×2 at 0.7274 0.7500 0.9950
P ×2 at 0.2586 0.7500 0.2618
P ×2 at 0.8276 0.2500 0.3865
O ×2 at 0.8567 0.2500 0.2456
O ×4 at 0.2416 0.0634 0.9198
O ×2 at 0.3323 0.7500 0.1379
O ×4 at 0.7283 0.0546 0.4119
O ×2 at 0.1164 0.2500 0.0927
O ×2 at 0.3854 0.2500 0.3945
O ×2 at 0.5340 0.7500 0.9102
O ×4 at 0.1398 0.5643 0.2822
O ×2 at 0.0352 0.2500 0.4481
O ×2 at 0.5658 0.2500 0.6278
Volume 249.4 Å³ per formula unit, formation energy -1006 kcal/mol

### AlTiO3
Space group Pm (No. 6), 30 atoms in the conventional cell
Cell: a = 5.412 Å, b = 11.798 Å, c = 5.434 Å, β = 119.86 °
Ti ×1 at 0.0494 0.0000 0.3745
Ti ×1 at 0.6228 0.5000 1.0000
Ti ×1 at 0.3353 0.5000 0.2874
Ti ×1 at 0.6567 0.0000 0.6167
Ti ×1 at 0.2906 0.0000 0.0095
Ti ×1 at 0.0479 0.5000 0.7125
Al ×2 at 0.3315 0.2488 0.6666
Al ×2 at 0.6652 0.7510 0.3337
Al ×2 at 0.0025 0.7503 0.9999
O ×1 at 0.3375 0.5000 0.6329
O ×1 at 0.6698 0.0000 0.2846
O ×1 at 0.3805 0.0000 0.7201
O ×1 at 0.7045 0.5000 0.3670
O ×1 at 0.9670 0.5000 1.0000
O ×1 at 0.9426 0.0000 0.9955
O ×2 at 0.0062 0.6720 0.6726
O ×2 at 0.3171 0.1718 0.9993
O ×2 at 0.6657 0.1740 0.6517
O ×2 at 0.3336 0.6722 0.3272
O ×2 at 0.6625 0.6783 1.0000
O ×2 at 0.0136 0.1740 0.3489
Volume 50.1 Å³ per formula unit, formation energy -349 kcal/mol

### Li3Fe2Si2O8
Space group Pc (No. 7), 30 atoms in the conventional cell
Cell: a = 4.962 Å, b = 6.384 Å, c = 10.559 Å, β = 90.23 °
Li ×2 at 0.7352 0.9895 0.9259
Li ×2 at 0.2433 0.7473 0.8401
Li ×2 at 0.7367 0.2494 0.6557
Fe ×2 at 0.2338 0.2496 0.8317
Fe ×2 at 0.7504 0.7310 0.6639
Si ×2 at 0.7406 0.5073 0.9113
Si ×2 at 0.2471 0.9844 0.5914
O ×2 at 0.1409 0.0169 0.9417
O ×2 at 0.0634 0.4919 0.8826
O ×2 at 0.6349 0.7238 0.8461
O ×2 at 0.6128 0.2941 0.8418
O ×2 at 0.1435 0.7822 0.6672
O ×2 at 0.1274 0.1898 0.6656
O ×2 at 0.5749 0.9929 0.5911
O ×2 at 0.6756 0.4915 0.5590
Volume 167.2 Å³ per formula unit, formation energy -854 kcal/mol